Relaxed crystal structure (calculated, ±0.05 eV per atom)

### K3Na2SnP3
Space group Cmce (No. 64), 72 atoms in the conventional cell
Cell: a = 19.789 Å, b = 6.607 Å, c = 14.866 Å
K ×16; neighbours 5 P at 3.27–3.62 Å, 3 Na at 3.39–3.62 Å, 1 Sn at 3.54 Å, 8 K at 3.94–4.83 Å
K ×8; neighbours 5 P at 3.34–3.77 Å, 2 Na at 3.50 Å, 2 Sn at 3.64 Å, 8 K at 3.90–4.83 Å
Na ×8; neighbours 4 P at 2.86–2.88 Å, 2 Na at 3.19–3.24 Å, 2 Sn at 3.31 Å, 4 K at 3.48–3.50 Å
Na ×8; neighbours 4 P at 2.87–2.96 Å, 3 Na at 3.24–3.31 Å, 1 Sn at 3.31 Å, 4 K at 3.39–3.62 Å
Sn ×8; neighbours 4 P at 2.53–2.60 Å, 3 Na at 3.31 Å, 4 K at 3.54–3.64 Å
P ×16; neighbours 1 Sn at 2.53 Å, 3 Na at 2.86–2.96 Å, 5 K at 3.27–3.62 Å
P ×8; neighbours 2 Sn at 2.60 Å, 2 Na at 2.88 Å, 5 K at 3.34–3.77 Å
Volume 242.9 Å³ per formula unit, formation energy -4.51 eV per formula unit

---

Relaxed crystal structures (±0.04 eV/atom)

### KBiF4
Space group C2 (No. 5), 24 atoms in the conventional cell
Cell: a = 7.250 Å, b = 4.134 Å, c = 13.585 Å, β = 103.55 °
K ×4 at 0.8786 0.2312 0.6014; neighbours 7 F at 2.66–2.77 Å
Bi ×4 at 0.6636 0.1936 0.1449; neighbours 8 F at 2.12–2.80 Å
F ×2 at 0.0000 0.7314 0.5000; neighbours 6 K at 2.74–2.77 Å
F ×4 at 0.8499 0.7781 0.1309; neighbours 3 Bi at 2.22–2.80 Å
F ×4 at 0.7489 0.2321 0.3056; neighbours 1 Bi at 2.13 Å, 3 K at 2.69 Å
F ×4 at 0.5472 0.7771 0.1979; neighbours 3 Bi at 2.12–2.73 Å, 1 K at 2.66 Å
F ×2 at 0.5000 0.9224 0.0000; neighbours 2 Bi at 2.33 Å
Volume 99.0 Å³ per formula unit, formation energy -2.568 eV/atom

---

### In2W3O12
Space group P2_1/c (No. 14), 136 atoms in the conventional cell
Cell: a = 16.407 Å, b = 9.624 Å, c = 16.348 Å, β = 109.19 °
In ×4 at 0.5458 0.4599 0.6747; neighbours 6 O at 2.11–2.15 Å
In ×4 at 0.8188 0.5344 0.4377; neighbours 6 O at 2.11–2.15 Å
In ×4 at 0.6849 0.0264 0.5667; neighbours 6 O at 2.10–2.14 Å
In ×4 at 0.0834 0.4821 0.1892; neighbours 6 O at 2.10–2.14 Å
W ×4 at 0.9873 0.2531 0.9946; neighbours 4 O at 1.76 Å
W ×4 at 0.5197 0.7446 0.0171; neighbours 4 O at 1.77 Å
W ×4 at 0.7127 0.8690 0.3616; neighbours 4 O at 1.76 Å
W ×4 at 0.2509 0.6128 0.3893; neighbours 4 O at 1.77 Å
W ×4 at 0.6367 0.1287 0.7761; neighbours 4 O at 1.76 Å
W ×4 at 0.1149 0.3845 0.7653; neighbours 4 O at 1.77 Å
O ×4 at 0.8106 0.5694 0.8524; neighbours 1 W at 1.76 Å, 1 In at 2.12 Å
O ×4 at 0.1709 0.8936 0.7855; neighbours 1 W at 1.77 Å, 1 In at 2.12 Å
O ×4 at 0.0902 0.1894 0.9995; neighbours 1 W at 1.77 Å, 1 In at 2.12 Å
O ×4 at 0.6931 0.9579 0.4479; neighbours 1 W at 1.77 Å, 1 In at 2.10 Å
O ×4 at 0.4349 0.6228 0.9985; neighbours 1 W at 1.77 Å, 1 In at 2.12 Å
O ×4 at 0.0837 0.8857 0.0056; neighbours 1 W at 1.77 Å, 1 In at 2.12 Å
O ×4 at 0.4043 0.8007 0.7324; neighbours 1 W at 1.77 Å, 1 In at 2.12 Å
O ×4 at 0.5006 0.8824 0.0803; neighbours 1 W at 1.77 Å, 1 In at 2.12 Å
O ×4 at 0.6466 0.0770 0.1201; neighbours 1 W at 1.77 Å, 1 In at 2.15 Å
O ×4 at 0.2520 0.7192 0.9343; neighbours 1 W at 1.77 Å, 1 In at 2.13 Å
O ×4 at 0.6185 0.6612 0.0732; neighbours 1 W at 1.77 Å, 1 In at 2.13 Å
O ×4 at 0.3727 0.3970 0.2369; neighbours 1 W at 1.77 Å, 1 In at 2.12 Å
O ×4 at 0.4755 0.1925 0.0837; neighbours 1 W at 1.78 Å, 1 In at 2.14 Å
O ×4 at 0.3307 0.9071 0.3145; neighbours 1 W at 1.76 Å, 1 In at 2.14 Å
O ×4 at 0.7724 0.5139 0.5431; neighbours 1 W at 1.77 Å, 1 In at 2.11 Å
O ×4 at 0.4435 0.5074 0.7209; neighbours 1 W at 1.77 Å, 1 In at 2.11 Å
O ×4 at 0.0008 0.8594 0.4136; neighbours 1 W at 1.77 Å, 1 In at 2.14 Å
O ×4 at 0.1968 0.0639 0.3610; neighbours 1 W at 1.77 Å, 1 In at 2.10 Å
O ×4 at 0.1087 0.2994 0.2655; neighbours 1 W at 1.77 Å, 1 In at 2.12 Å
O ×4 at 0.2719 0.8820 0.1287; neighbours 1 W at 1.78 Å, 1 In at 2.12 Å
O ×4 at 0.2764 0.1878 0.1181; neighbours 1 W at 1.77 Å, 1 In at 2.12 Å
O ×4 at 0.0154 0.0414 0.2630; neighbours 1 W at 1.77 Å, 1 In at 2.10 Å
O ×4 at 0.1380 0.4410 0.6722; neighbours 1 W at 1.77 Å, 1 In at 2.15 Å
O ×4 at 0.0543 0.6502 0.1019; neighbours 1 W at 1.76 Å, 1 In at 2.11 Å
Volume 304.8 Å³ per formula unit, formation energy -2.089 eV/atom

---

### UF6
Space group Pnma (No. 62), 28 atoms in the conventional cell
Cell: a = 9.705 Å, b = 8.798 Å, c = 5.111 Å
U ×4 at 0.1296 0.7500 0.0748; neighbours 6 F at 1.99 Å
F ×8 at 0.7515 0.4103 0.0826; neighbours 1 U at 1.99 Å
F ×4 at 0.5124 0.7500 0.7458; neighbours 1 U at 1.99 Å
F ×4 at 0.7486 0.7500 0.1053; neighbours 1 U at 2.00 Å
F ×8 at 0.5095 0.9091 0.2666; neighbours 1 U at 1.99 Å
Volume 109.1 Å³ per formula unit, formation energy -3.309 eV/atom

---

### BaSrCrSnO6
Space group I-4m2 (No. 119), 20 atoms in the conventional cell
Cell: a = 5.577 Å, c = 8.013 Å
Ba ×2 at 0.0000 0.5000 0.2500; neighbours 12 O at 2.79–2.81 Å
Sr ×2 at 0.5000 0.0000 0.2500; neighbours 12 O at 2.79–2.81 Å
Cr ×2 at 0.0000 0.0000 0.0000; neighbours 6 O at 1.89–1.98 Å
Sn ×2 at 0.5000 0.5000 0.0000; neighbours 6 O at 2.03–2.05 Å
O ×8 at 0.7402 0.2598 0.5000; neighbours 1 Cr at 1.89 Å, 1 Sn at 2.05 Å, 2 Sr at 2.81 Å, 2 Ba at 2.81 Å
O ×4 at 0.0000 0.0000 0.2470; neighbours 1 Cr at 1.98 Å, 1 Sn at 2.03 Å, 2 Sr at 2.79 Å, 2 Ba at 2.79 Å
Volume 124.6 Å³ per formula unit, formation energy -2.563 eV/atom